Relaxed crystal structures (computed, ±0.05 eV/atom)

### Ni6AlGe
Space group P4/mmm (No. 123), 8 atoms in the conventional cell
Cell: a = 3.547 Å, c = 7.097 Å
Al ×1 at 0.5000 0.5000 0.0000
Ni ×1 at 0.0000 0.0000 0.0000
Ni ×1 at 0.0000 0.0000 0.5000
Ni ×4 at 0.0000 0.5000 0.2510
Ge ×1 at 0.5000 0.5000 0.5000
Volume 89.3 Å³ per formula unit, formation energy -0.380 eV/atom

### Dy3In5
Space group Cmcm (No. 63), 32 atoms in the conventional cell
Cell: a = 9.780 Å, b = 7.969 Å, c = 10.202 Å
Dy ×8 at 0.7051 0.5000 0.0000
Dy ×4 at 0.0000 0.6204 0.2500
In ×8 at 0.2161 0.2878 0.2500
In ×4 at 0.0000 0.0048 0.2500
In ×8 at 0.0000 0.3063 0.0462
Volume 198.8 Å³ per formula unit, formation energy -0.609 eV/atom

### Ni2YO4
Space group C2 (No. 5), 28 atoms in the conventional cell
Cell: a = 9.324 Å, b = 6.552 Å, c = 6.716 Å, β = 133.61 °
Y ×2 at 0.5000 0.2516 0.5000
Y ×2 at 0.5000 0.0036 0.0000
Ni ×4 at 0.7520 0.3744 0.2518
Ni ×4 at 0.0011 0.1252 0.7550
O ×4 at 0.5009 0.3436 0.8141
O ×4 at 0.3210 0.5780 0.2902
O ×4 at 0.0047 0.4053 0.3165
O ×4 at 0.1790 0.1710 0.2019
Volume 74.3 Å³ per formula unit, formation energy -2.083 eV/atom

* * *

Relaxed crystal structures (±0.07 eV per atom)

### KCrMo2O8
Space group C2/c (No. 15), 48 atoms in the conventional cell
Cell: a = 17.339 Å, b = 5.666 Å, c = 8.947 Å, β = 119.72 °
K ×4 at 0.5000 0.3250 0.7500; neighbours 8 O at 2.68–2.96 Å
Cr ×4 at 0.2500 0.2500 0.5000; neighbours 6 O at 1.94–1.98 Å
Mo ×8 at 0.3500 0.2251 0.2323; neighbours 4 O at 1.71–1.80 Å
O ×8 at 0.1788 0.0432 0.9239; neighbours 1 Mo at 1.80 Å, 1 Cr at 1.98 Å, 1 K at 2.96 Å
O ×8 at 0.0449 0.2165 0.6032; neighbours 1 Mo at 1.71 Å, 2 K at 2.87 Å
O ×8 at 0.2243 0.2816 0.6873; neighbours 1 Mo at 1.76 Å, 1 Cr at 1.94 Å
O ×8 at 0.3549 0.0574 0.6462; neighbours 1 Mo at 1.80 Å, 1 Cr at 1.96 Å, 1 K at 2.68 Å
Volume 190.8 Å³ per formula unit, formation energy -25.73 eV per formula unit

---

### CaRuN2
Space group P2_1/c (No. 14), 64 atoms in the conventional cell
Cell: a = 4.950 Å, b = 9.570 Å, c = 17.099 Å, β = 92.56 °
Ca ×4 at 0.7491 0.9975 0.4338; neighbours 6 N at 2.42–2.57 Å
Ca ×4 at 0.2479 0.5001 0.5596; neighbours 6 N at 2.41–2.63 Å
Ca ×4 at 0.7219 0.7357 0.3049; neighbours 6 N at 2.38–2.60 Å
Ca ×4 at 0.2112 0.7603 0.6804; neighbours 6 N at 2.30–2.67 Å
Ru ×4 at 0.7943 0.9890 0.1863; neighbours 5 N at 1.92–2.50 Å
Ru ×4 at 0.2695 0.5503 0.8135; neighbours 4 N at 1.93–1.99 Å, 1 Ru at 2.70 Å
Ru ×4 at 0.6756 0.7199 0.0546; neighbours 4 N at 1.90–1.98 Å
Ru ×4 at 0.2201 0.7324 0.9325; neighbours 5 N at 1.99–2.45 Å, 1 Ru at 2.70 Å
N ×4 at 0.8170 0.4922 0.2990; neighbours 2 Ru at 1.93–1.99 Å, 3 Ca at 2.38–2.45 Å
N ×4 at 0.3633 0.0020 0.7097; neighbours 2 Ru at 1.93–1.98 Å, 3 Ca at 2.48–2.56 Å
N ×4 at 0.8314 0.7497 0.4548; neighbours 2 Ru at 1.93–1.99 Å, 3 Ca at 2.43–2.60 Å
N ×4 at 0.2957 0.7498 0.5487; neighbours 2 Ru at 1.90–2.01 Å, 3 Ca at 2.31–2.45 Å
N ×4 at 0.7679 0.5232 0.0789; neighbours 3 Ru at 1.98–2.45 Å, 3 Ca at 2.42–2.57 Å
N ×4 at 0.2663 0.9488 0.9199; neighbours 2 Ru at 1.92–2.10 Å, 3 Ca at 2.44–2.63 Å
N ×4 at 0.7355 0.7900 0.1632; neighbours 2 Ru at 1.96–1.98 Å, 3 Ca at 2.41–2.67 Å
N ×4 at 0.2165 0.7502 0.8150; neighbours 3 Ru at 1.93–2.50 Å, 3 Ca at 2.30–2.52 Å
Volume 50.6 Å³ per formula unit, formation energy -0.45 eV per formula unit

---

### W2TeSeS2
Space group P3m1 (No. 156), 12 atoms in the conventional cell
Cell: a = 3.266 Å, c = 35.205 Å
Te ×1 at 0.6667 0.3333 0.3382; neighbours 3 W at 2.68 Å, 6 Te at 3.27 Å
Te ×1 at 0.6667 0.3333 0.2299; neighbours 3 W at 2.68 Å, 6 Te at 3.27 Å
W ×1 at 0.6667 0.3333 0.0948; neighbours 6 S at 2.43 Å
W ×1 at 0.6667 0.3333 0.4727; neighbours 6 S at 2.43 Å
W ×1 at 0.0000 0.0000 0.2841; neighbours 6 Te at 2.68 Å, 6 W at 3.27 Å
W ×1 at 0.0000 0.0000 0.6514; neighbours 6 Se at 2.52 Å
Se ×1 at 0.6667 0.3333 0.6990; neighbours 3 W at 2.52 Å
Se ×1 at 0.6667 0.3333 0.6038; neighbours 3 W at 2.52 Å
S ×1 at 0.0000 0.0000 0.0513; neighbours 3 W at 2.43 Å
S ×1 at 0.0000 0.0000 0.4292; neighbours 3 W at 2.43 Å
S ×1 at 0.0000 0.0000 0.1383; neighbours 3 W at 2.43 Å
S ×1 at 0.0000 0.0000 0.5162; neighbours 3 W at 2.43 Å
Volume 162.6 Å³ per formula unit, formation energy -3.38 eV per formula unit

---

### Sm3Zn
Space group P6_3/mmc (No. 194), 8 atoms in the conventional cell
Cell: a = 6.800 Å, c = 5.311 Å
Sm ×6 at 0.3500 0.1750 0.7500; neighbours 14 Sm at 3.23–4.90 Å, 4 Zn at 3.24–3.40 Å
Zn ×2 at 0.6667 0.3333 0.2500; neighbours 12 Sm at 3.24–3.40 Å
Volume 106.3 Å³ per formula unit, formation energy -0.40 eV per formula unit

---

### CdIn4As4Te
Space group I4/mmm (No. 139), 20 atoms in the conventional cell
Cell: a = 4.038 Å, c = 28.686 Å
Cd ×2 at 0.0000 0.0000 0.0000; neighbours 4 Te at 2.86 Å, 2 As at 2.93 Å
In ×4 at 0.5000 0.5000 0.8936; neighbours 5 As at 2.79–2.86 Å, 1 Te at 3.05 Å
In ×4 at 0.0000 0.0000 0.8011; neighbours 6 As at 2.78–2.86 Å
Te ×2 at 0.0000 0.0000 0.5000; neighbours 4 Cd at 2.86 Å, 2 In at 3.05 Å
As ×4 at 0.0000 0.0000 0.8979; neighbours 5 In at 2.78–2.86 Å, 1 Cd at 2.93 Å
As ×4 at 0.5000 0.5000 0.7965; neighbours 6 In at 2.79–2.86 Å
Volume 233.9 Å³ per formula unit, formation energy -1.39 eV per formula unit

---

### URh3B
Space group Pm-3m (No. 221), 5 atoms in the conventional cell
Cell: a = 4.187 Å
U ×1 at 0.0000 0.0000 0.0000; neighbours 12 Rh at 2.96 Å, 6 U at 4.19 Å
B ×1 at 0.5000 0.5000 0.5000; neighbours 6 Rh at 2.09 Å
Rh ×3 at 0.0000 0.5000 0.5000; neighbours 2 B at 2.09 Å, 8 Rh at 2.96 Å, 4 U at 2.96 Å
Volume 73.4 Å³ per formula unit, formation energy -3.12 eV per formula unit

---

### PdAu2F8
Space group P2_1/c (No. 14), 22 atoms in the conventional cell
Cell: a = 5.123 Å, b = 10.870 Å, c = 7.453 Å, β = 132.16 °
Pd ×2 at 0.5000 0.5000 0.5000; neighbours 6 F at 2.14–2.18 Å
Au ×4 at 0.7154 0.3149 0.9858; neighbours 4 F at 1.90–1.94 Å
F ×4 at 0.4164 0.5281 0.1748; neighbours 1 Au at 1.93 Å, 1 Pd at 2.18 Å
F ×4 at 0.0205 0.1028 0.7967; neighbours 1 Au at 1.94 Å, 1 Pd at 2.14 Å
F ×4 at 0.8535 0.1570 0.1455; neighbours 1 Au at 1.93 Å, 1 Pd at 2.18 Å
F ×4 at 0.5927 0.7307 0.8144; neighbours 1 Au at 1.90 Å
Volume 153.8 Å³ per formula unit, formation energy -12.01 eV per formula unit

---

### Ba6MgIrNb2Cl2O12
Space group P1 (No. 1), 24 atoms in the conventional cell
Cell: a = 5.826 Å, b = 6.135 Å, c = 14.986 Å, α = 96.28 °, β = 90.25 °, γ = 118.21 °
Ba ×1 at 0.2661 0.5363 0.3612; neighbours 3 O at 2.54–2.64 Å, 3 Cl at 3.17–3.37 Å
Ba ×1 at 0.4213 0.8352 0.7835; neighbours 9 O at 2.64–3.35 Å, 1 Cl at 3.16 Å
Ba ×1 at 0.7372 0.4683 0.6376; neighbours 3 O at 2.55–2.61 Å, 3 Cl at 3.14–3.32 Å
Ba ×1 at 0.7568 0.5057 0.8918; neighbours 10 O at 2.66–3.40 Å
Ba ×1 at 0.2581 0.5211 0.0916; neighbours 11 O at 2.64–3.57 Å
Ba ×1 at 0.5936 0.1918 0.2244; neighbours 9 O at 2.68–3.22 Å, 1 Cl at 3.05 Å
Mg ×1 at 0.5461 0.0947 0.0157; neighbours 5 O at 2.03–2.10 Å
Nb ×1 at 0.1000 0.1897 0.8192; neighbours 6 O at 1.87–2.27 Å
Nb ×1 at 0.9004 0.8097 0.1772; neighbours 6 O at 1.89–2.21 Å
Ir ×1 at 0.9987 0.9986 0.0038; neighbours 4 O at 1.98–2.06 Å
Cl ×1 at 0.6551 0.3097 0.4289; neighbours 4 Ba at 3.05–3.37 Å
Cl ×1 at 0.3401 0.6790 0.5732; neighbours 4 Ba at 3.16–3.32 Å
O ×1 at 0.7896 0.0771 0.9212; neighbours 1 Ir at 1.98 Å, 1 Mg at 2.04 Å, 1 Nb at 2.27 Å, 4 Ba at 2.71–3.57 Å
O ×1 at 0.8887 0.2755 0.7514; neighbours 1 Nb at 1.88 Å, 4 Ba at 2.55–3.35 Å
O ×1 at 0.5961 0.6737 0.2414; neighbours 1 Nb at 1.89 Å, 4 Ba at 2.54–3.22 Å
O ×1 at 0.3900 0.2796 0.7499; neighbours 1 Nb at 1.87 Å, 4 Ba at 2.55–3.31 Å
O ×1 at 0.9141 0.8283 0.7714; neighbours 1 Nb at 1.99 Å, 4 Ba at 2.61–2.94 Å
O ×1 at 0.2226 0.9375 0.0876; neighbours 1 Ir at 1.99 Å, 1 Mg at 2.04 Å, 1 Nb at 2.19 Å, 3 Ba at 2.67–3.48 Å
O ×1 at 0.0688 0.1412 0.2382; neighbours 1 Nb at 1.91 Å, 4 Ba at 2.64–3.19 Å
O ×1 at 0.7042 0.9331 0.0896; neighbours 1 Mg at 2.04 Å, 1 Ir at 2.06 Å, 1 Nb at 2.15 Å, 3 Ba at 2.64–3.52 Å
O ×1 at 0.7274 0.4571 0.0848; neighbours 1 Mg at 2.10 Å, 1 Nb at 2.21 Å, 4 Ba at 2.68–2.94 Å
O ×1 at 0.2949 0.0771 0.9177; neighbours 1 Mg at 2.03 Å, 1 Ir at 2.06 Å, 1 Nb at 2.21 Å, 3 Ba at 2.68–3.40 Å
O ×1 at 0.0783 0.6770 0.2402; neighbours 1 Nb at 1.89 Å, 4 Ba at 2.54–3.20 Å
O ×1 at 0.2521 0.5033 0.8986; neighbours 1 Nb at 1.94 Å, 4 Ba at 2.64–2.94 Å
Volume 468.2 Å³ per formula unit, formation energy -67.53 eV per formula unit